# Relaxed crystal structures (calculated, ±0.05 eV per atom)

### V2H15N3O12
Space group P2_1/c (No. 14), 128 atoms in the conventional cell
Cell: a = 7.125 Å, b = 9.886 Å, c = 15.897 Å, β = 97.12 °
V ×4 at 0.2388 0.8093 0.9663; neighbours 7 O at 1.60–2.46 Å
V ×4 at 0.2707 0.6339 0.8139; neighbours 7 O at 1.61–2.43 Å
H ×4 at 0.5942 0.7052 0.6577; neighbours 1 N at 1.03 Å
H ×4 at 0.7206 0.7769 0.5876; neighbours 1 N at 1.02 Å
H ×4 at 0.7558 0.6128 0.6145; neighbours 1 N at 1.03 Å
H ×4 at 0.8257 0.7337 0.6842; neighbours 1 N at 1.02 Å
H ×4 at 0.1982 0.4313 0.6718; neighbours 1 N at 1.02 Å
H ×4 at 0.3440 0.4691 0.6009; neighbours 1 N at 1.02 Å
H ×4 at 0.1634 0.3615 0.5752; neighbours 1 N at 1.03 Å
H ×4 at 0.3504 0.3157 0.6468; neighbours 1 N at 1.03 Å
H ×4 at 0.0946 0.0295 0.6687; neighbours 1 N at 1.03 Å
H ×4 at 0.1833 0.8861 0.6333; neighbours 1 N at 1.03 Å
H ×4 at 0.1655 0.9010 0.7363; neighbours 1 N at 1.02 Å
H ×4 at 0.3227 0.9976 0.6933; neighbours 1 N at 1.03 Å
H ×4 at 0.4972 0.6346 0.9498; neighbours 1 O at 0.98 Å
H ×4 at 0.8663 0.6234 0.9937; neighbours 1 O at 0.98 Å
H ×4 at 0.7201 0.5126 0.0161; neighbours 1 O at 0.98 Å
N ×4 at 0.7237 0.7079 0.6359; neighbours 4 H at 1.02 Å
N ×4 at 0.2642 0.3941 0.6232; neighbours 4 H at 1.02 Å
N ×4 at 0.1919 0.9529 0.6833; neighbours 4 H at 1.02 Å
O ×4 at 0.4000 0.8715 0.0348; neighbours 1 V at 1.60 Å
O ×4 at 0.2374 0.4750 0.7955; neighbours 1 V at 1.61 Å
O ×4 at 0.7317 0.6015 0.9899; neighbours 2 H at 0.98 Å
O ×4 at 0.3593 0.6334 0.9381; neighbours 1 H at 0.98 Å, 2 V at 2.00–2.01 Å
O ×4 at 0.1655 0.9463 0.8876; neighbours 1 O at 1.46 Å, 1 V at 1.87 Å
O ×4 at 0.3201 0.8658 0.8621; neighbours 1 O at 1.46 Å, 2 V at 1.90–2.43 Å
O ×4 at 0.0152 0.8362 0.0164; neighbours 1 O at 1.46 Å, 1 V at 1.89 Å
O ×4 at 0.0872 0.6984 0.0285; neighbours 1 O at 1.46 Å, 1 V at 1.90 Å
O ×4 at 0.3968 0.6945 0.7241; neighbours 1 O at 1.46 Å, 1 V at 1.88 Å
O ×4 at 0.5270 0.6645 0.8003; neighbours 1 O at 1.46 Å, 1 V at 1.89 Å
O ×4 at 0.0442 0.7174 0.7669; neighbours 1 O at 1.46 Å, 1 V at 1.88 Å
O ×4 at 0.0389 0.6831 0.8556; neighbours 1 O at 1.46 Å, 2 V at 1.92–2.46 Å
Volume 277.8 Å³ per formula unit, formation energy -29.62 eV per formula unit

### Na7Ga3NbSi3P3O24
Space group P1 (No. 1), 123 atoms in the conventional cell
Cell: a = 8.778 Å, b = 8.779 Å, c = 21.407 Å, α = 89.91 °, β = 89.74 °, γ = 60.16 °
Na: neighbours 6 to 8 O at 2.25–3.05 Å
Nb: neighbours 6 O at 1.85–2.11 Å
Ga: neighbours 6 O at 1.86–2.20 Å
Si: neighbours 4 O at 1.60–1.73 Å
P: neighbours 4 O at 1.50–1.58 Å
O: neighbours 0 to 1 P at 1.50–1.58 Å, 0 to 1 Ga at 1.86–2.20 Å, 0 to 3 Na at 2.25–3.05 Å, 0 to 1 Si at 1.60–1.73 Å, 0 to 1 Nb at 1.85–2.11 Å
Volume 477.0 Å³ per formula unit, formation energy -107.06 eV per formula unit

### Mg6TiCO8
Space group Amm2 (No. 38), 32 atoms in the conventional cell
Cell: a = 9.175 Å, b = 5.919 Å, c = 5.722 Å
Mg ×2 at 0.5000 0.5000 0.4928; neighbours 6 O at 2.06–2.27 Å
Mg ×2 at 0.5000 0.5000 0.9937; neighbours 6 O at 2.03–2.06 Å
Mg ×8 at 0.7325 0.7507 0.2433; neighbours 6 O at 2.06–2.53 Å
Ti ×2 at 0.0000 0.5000 0.4658; neighbours 6 O at 2.07–2.32 Å
C ×2 at 0.0000 0.5000 0.9648; neighbours 2 O at 1.33 Å
O ×4 at 0.7479 0.5000 0.4921; neighbours 5 Mg at 2.06–2.27 Å, 1 Ti at 2.32 Å
O ×4 at 0.7207 0.5000 0.9938; neighbours 5 Mg at 2.03–2.06 Å
O ×4 at 0.0000 0.3219 0.8239; neighbours 1 C at 1.33 Å, 2 Ti at 2.07–2.30 Å, 2 Mg at 2.53 Å
O ×4 at 0.5000 0.7504 0.2432; neighbours 6 Mg at 2.06–2.13 Å
Volume 155.4 Å³ per formula unit, formation energy -40.64 eV per formula unit

### MgHf8N8O4
Space group P1 (No. 1), 21 atoms in the conventional cell
Cell: a = 5.400 Å, b = 5.439 Å, c = 10.397 Å, α = 84.13 °, β = 79.09 °, γ = 60.27 °
Hf ×1 at 0.4163 0.4920 0.7164; neighbours 2 O at 2.09–2.24 Å, 4 N at 2.10–2.32 Å
Hf ×1 at 0.9069 0.8505 0.2477; neighbours 4 N at 2.05–2.22 Å, 2 O at 2.14–2.28 Å
Hf ×1 at 0.3576 0.4633 0.0077; neighbours 4 N at 2.13–2.25 Å, 2 O at 2.24–2.32 Å
Hf ×1 at 0.1705 0.1479 0.4637; neighbours 4 N at 2.02–2.31 Å, 2 O at 2.14–2.40 Å
Hf ×1 at 0.8142 0.8200 0.5436; neighbours 4 N at 2.05–2.38 Å, 2 O at 2.06–2.33 Å
Hf ×1 at 0.0520 0.1607 0.7643; neighbours 4 N at 2.03–2.21 Å, 2 O at 2.22–2.28 Å
Hf ×1 at 0.6706 0.8228 0.9828; neighbours 4 N at 2.19–2.49 Å, 2 O at 2.27 Å
Hf ×1 at 0.5658 0.5081 0.2816; neighbours 4 N at 2.10–2.37 Å, 2 O at 2.10–2.28 Å
Mg ×1 at 0.0280 0.1746 0.0398; neighbours 1 O at 2.04 Å, 3 N at 2.11–2.25 Å
N ×1 at 0.8262 0.4545 0.6244; neighbours 4 Hf at 2.05–2.31 Å
N ×1 at 0.6847 0.1741 0.8642; neighbours 4 Hf at 2.03–2.30 Å
N ×1 at 0.8665 0.1383 0.3809; neighbours 4 Hf at 2.02–2.38 Å
N ×1 at 0.1365 0.8518 0.6174; neighbours 4 Hf at 2.10–2.21 Å
N ×1 at 0.3203 0.7897 0.1300; neighbours 1 Mg at 2.15 Å, 4 Hf at 2.20–2.27 Å
N ×1 at 0.0666 0.4677 0.8778; neighbours 4 Hf at 2.18–2.32 Å, 1 Mg at 2.25 Å
N ×1 at 0.5778 0.8130 0.3857; neighbours 4 Hf at 2.10–2.28 Å
N ×1 at 0.6486 0.1665 0.1315; neighbours 4 Hf at 2.05–2.49 Å, 1 Mg at 2.11 Å
O ×1 at 0.3779 0.7897 0.8624; neighbours 4 Hf at 2.22–2.27 Å
O ×1 at 0.4327 0.1595 0.6234; neighbours 4 Hf at 2.06–2.40 Å
O ×1 at 0.9303 0.5274 0.1371; neighbours 1 Mg at 2.04 Å, 4 Hf at 2.14–2.32 Å
O ×1 at 0.1861 0.5207 0.3863; neighbours 4 Hf at 2.10–2.33 Å
Volume 260.4 Å³ per formula unit, formation energy -43.77 eV per formula unit

### Rh9Se20
Space group P-1 (No. 2), 116 atoms in the conventional cell
Cell: a = 5.975 Å, b = 5.975 Å, c = 59.720 Å, α = 89.99 °, β = 89.59 °, γ = 89.96 °
Rh ×2 at 0.5065 0.5077 0.5995; neighbours 6 Se at 2.47–2.52 Å
Rh ×1 at 0.5000 0.5000 0.5000; neighbours 6 Se at 2.49 Å
Rh ×2 at 0.4871 0.5015 0.2014; neighbours 6 Se at 2.48–2.51 Å
Rh ×2 at 0.4936 0.5008 0.1005; neighbours 6 Se at 2.48 Å
Rh ×1 at 0.5000 0.5000 0.0000; neighbours 6 Se at 2.49 Å
Rh ×2 at 0.5094 0.9990 0.8492; neighbours 6 Se at 2.48–2.50 Å
Rh ×2 at 0.5152 0.0050 0.7487; neighbours 6 Se at 2.47–2.52 Å
Rh ×2 at 0.5071 0.0084 0.6492; neighbours 6 Se at 2.47–2.52 Å
Rh ×2 at 0.0118 0.0150 0.5996; neighbours 6 Se at 2.48–2.51 Å
Rh ×2 at 0.9969 0.4934 0.4504; neighbours 6 Se at 2.49 Å
Rh ×1 at 0.0000 0.0000 0.5000; neighbours 6 Se at 2.48–2.50 Å
Rh ×2 at 0.9884 0.9936 0.3009; neighbours 6 Se at 2.48 Å
Rh ×2 at 0.9854 0.0035 0.2014; neighbours 6 Se at 2.48–2.50 Å
Rh ×2 at 0.9934 0.0010 0.1005; neighbours 6 Se at 2.48 Å
Rh ×2 at 0.9796 0.5010 0.2512; neighbours 6 Se at 2.48–2.51 Å
Rh ×1 at 0.0000 0.0000 0.0000; neighbours 6 Se at 2.49 Å
Rh ×2 at 0.9973 0.4837 0.3509; neighbours 6 Se at 2.48–2.51 Å
Rh ×2 at 0.9898 0.5002 0.1508; neighbours 6 Se at 2.48 Å
Rh ×2 at 0.0032 0.4992 0.9498; neighbours 6 Se at 2.48 Å
Rh ×2 at 0.4965 0.0009 0.0502; neighbours 6 Se at 2.48 Å
Se ×2 at 0.6143 0.8843 0.5117; neighbours 1 Se at 2.40 Å, 2 Rh at 2.50 Å
Se ×2 at 0.6090 0.8693 0.4128; neighbours 1 Se at 2.42 Å, 2 Rh at 2.47 Å
Se ×2 at 0.6060 0.8732 0.3121; neighbours 1 Se at 2.41 Å, 2 Rh at 2.48–2.50 Å
Se ×2 at 0.6045 0.8835 0.2131; neighbours 3 Rh at 2.48 Å, 1 Se at 2.50 Å
Se ×2 at 0.6143 0.8791 0.1128; neighbours 3 Rh at 2.49 Å, 1 Se at 2.52 Å
Se ×2 at 0.6196 0.6268 0.5609; neighbours 1 Se at 2.41 Å, 2 Rh at 2.49 Å
Se ×2 at 0.6207 0.8785 0.0123; neighbours 3 Rh at 2.49 Å, 1 Se at 2.52 Å
Se ×2 at 0.6005 0.6171 0.2636; neighbours 1 Se at 2.44 Å, 2 Rh at 2.47 Å
Se ×2 at 0.6131 0.6129 0.4614; neighbours 1 Se at 2.41 Å, 2 Rh at 2.49 Å
Se ×2 at 0.6272 0.8775 0.9117; neighbours 3 Rh at 2.48 Å, 1 Se at 2.52 Å
Se ×2 at 0.6088 0.6019 0.3620; neighbours 1 Se at 2.43 Å, 3 Rh at 2.49–2.52 Å
Se ×2 at 0.6349 0.8749 0.8111; neighbours 3 Rh at 2.48–2.50 Å, 1 Se at 2.50 Å
Se ×2 at 0.6286 0.8866 0.7102; neighbours 1 Se at 2.41 Å, 2 Rh at 2.48 Å
Se ×2 at 0.6228 0.8972 0.6107; neighbours 1 Se at 2.42 Å, 3 Rh at 2.49–2.52 Å
Se ×2 at 0.6177 0.6227 0.0626; neighbours 3 Rh at 2.49 Å, 1 Se at 2.53 Å
Se ×2 at 0.6111 0.6225 0.1631; neighbours 3 Rh at 2.48–2.51 Å, 1 Se at 2.52 Å
Se ×2 at 0.6238 0.6206 0.9620; neighbours 3 Rh at 2.48 Å, 1 Se at 2.53 Å
Se ×2 at 0.6316 0.6170 0.7602; neighbours 1 Se at 2.44 Å, 3 Rh at 2.50–2.52 Å
Se ×2 at 0.6303 0.6207 0.8614; neighbours 3 Rh at 2.48 Å, 1 Se at 2.52 Å
Se ×2 at 0.6234 0.6321 0.6617; neighbours 1 Se at 2.43 Å, 2 Rh at 2.47 Å
Se ×2 at 0.8804 0.3811 0.5119; neighbours 1 Se at 2.46 Å, 3 Rh at 2.49 Å
Se ×2 at 0.8724 0.3774 0.3126; neighbours 1 Se at 2.40 Å, 2 Rh at 2.49 Å
Se ×2 at 0.8727 0.3682 0.4128; neighbours 1 Se at 2.47 Å, 3 Rh at 2.49 Å
Se ×2 at 0.8672 0.3837 0.2131; neighbours 3 Rh at 2.48 Å, 1 Se at 2.51 Å
Se ×2 at 0.8873 0.1225 0.5613; neighbours 1 Se at 2.40 Å, 2 Rh at 2.49 Å
Se ×2 at 0.8714 0.3795 0.1128; neighbours 3 Rh at 2.48 Å, 1 Se at 2.52 Å
Se ×2 at 0.8790 0.1091 0.4619; neighbours 1 Se at 2.40 Å, 2 Rh at 2.48 Å
Se ×2 at 0.8778 0.3786 0.0123; neighbours 3 Rh at 2.49 Å, 1 Se at 2.52 Å
Se ×2 at 0.8840 0.3774 0.9118; neighbours 3 Rh at 2.49 Å, 1 Se at 2.52 Å
Se ×2 at 0.8743 0.1048 0.3625; neighbours 3 Rh at 2.48 Å, 1 Se at 2.48 Å
Se ×2 at 0.8949 0.3906 0.7107; neighbours 1 Se at 2.40 Å, 2 Rh at 2.49 Å
Se ×2 at 0.8650 0.1181 0.2633; neighbours 1 Se at 2.48 Å, 3 Rh at 2.49 Å
Se ×2 at 0.8888 0.3742 0.8113; neighbours 3 Rh at 2.49 Å, 1 Se at 2.51 Å
Se ×2 at 0.8875 0.3937 0.6113; neighbours 1 Se at 2.47 Å, 3 Rh at 2.48 Å
Se ×2 at 0.8681 0.1221 0.1630; neighbours 3 Rh at 2.48–2.50 Å, 1 Se at 2.52 Å
Se ×2 at 0.8741 0.1226 0.0625; neighbours 3 Rh at 2.48 Å, 1 Se at 2.52 Å
Se ×2 at 0.8810 0.1207 0.9620; neighbours 3 Rh at 2.48 Å, 1 Se at 2.52 Å
Se ×2 at 0.8870 0.1212 0.8615; neighbours 3 Rh at 2.49 Å, 1 Se at 2.52 Å
Se ×2 at 0.8943 0.1213 0.7609; neighbours 1 Se at 2.48 Å, 3 Rh at 2.48 Å
Se ×2 at 0.8853 0.1340 0.6616; neighbours 1 Se at 2.48 Å, 3 Rh at 2.49–2.50 Å
Volume 532.9 Å³ per formula unit, formation energy -13.32 eV per formula unit

### Tc2P3
Space group C2/m (No. 12), 20 atoms in the conventional cell
Cell: a = 12.319 Å, b = 3.081 Å, c = 8.966 Å, β = 123.93 °
Tc ×4 at 0.8644 0.5000 0.1434; neighbours 6 P at 2.29–2.73 Å, 5 Tc at 2.97–3.08 Å
Tc ×4 at 0.7500 0.5000 0.3638; neighbours 6 P at 2.38–2.40 Å, 5 Tc at 2.89–3.08 Å
P ×4 at 0.0978 0.0000 0.6284; neighbours 1 P at 2.22 Å, 4 Tc at 2.39 Å
P ×4 at 0.9120 0.5000 0.6793; neighbours 4 Tc at 2.29–2.38 Å
P ×4 at 0.3898 0.5000 0.9589; neighbours 1 P at 2.38 Å, 4 Tc at 2.40–2.73 Å
Volume 70.6 Å³ per formula unit, formation energy -2.89 eV per formula unit

### LiBO2
Space group I-42d (No. 122), 16 atoms in the conventional cell
Cell: a = 4.160 Å, c = 6.511 Å
Li ×4 at 0.0000 0.0000 0.5000; neighbours 4 O at 1.94 Å
B ×4 at 0.0000 0.0000 0.0000; neighbours 4 O at 1.48 Å
O ×8 at 0.3401 0.2500 0.6250; neighbours 2 B at 1.48 Å, 2 Li at 1.94 Å
Volume 28.2 Å³ per formula unit, formation energy -10.80 eV per formula unit
Same arrangement of atoms: LiPN2

### NaInNbWO6
Space group F-43m (No. 216), 40 atoms in the conventional cell
Cell: a = 7.890 Å
Na ×4 at 0.0000 0.0000 0.0000; neighbours 12 O at 2.79 Å
Nb ×4 at 0.2500 0.2500 0.7500; neighbours 6 O at 2.00 Å
In ×4 at 0.5000 0.0000 0.0000; neighbours 12 O at 2.79 Å
W ×4 at 0.2500 0.2500 0.2500; neighbours 6 O at 1.94 Å
O ×24 at 0.0039 0.7500 0.7500; neighbours 1 W at 1.94 Å, 1 Nb at 2.00 Å, 2 Na at 2.79 Å, 2 In at 2.79 Å
Volume 122.8 Å³ per formula unit, formation energy -21.74 eV per formula unit
Same arrangement of atoms: BaSrTbCrO6, KCaTbFeO6, NaBaBiZrO6, NaSrTbFeO6